## Relaxed crystal structure (computed, from a machine-learned potential, ±3 kJ/mol per atom)

### Mn5Si4O14
Space group P1 (No. 1), 23 atoms in the conventional cell
Cell: a = 5.608 Å, b = 7.547 Å, c = 8.031 Å, α = 64.09 °, β = 85.48 °, γ = 70.88 °
Mn ×1 at 0.9970 0.9888 0.9926; neighbours 4 O at 1.85–1.89 Å
Mn ×1 at 0.9058 0.4270 0.2115; neighbours 5 O at 1.99–2.38 Å
Mn ×1 at 0.3459 0.5727 0.2888; neighbours 5 O at 2.04–2.15 Å
Mn ×1 at 0.6493 0.4306 0.6973; neighbours 6 O at 2.07–2.41 Å
Mn ×1 at 0.0884 0.5570 0.8002; neighbours 5 O at 1.87–2.10 Å
Si ×1 at 0.5005 0.2183 0.1384; neighbours 4 O at 1.60–1.64 Å
Si ×1 at 0.2384 0.2294 0.6278; neighbours 4 O at 1.59–1.63 Å
Si ×1 at 0.7534 0.7715 0.3823; neighbours 4 O at 1.61–1.64 Å
Si ×1 at 0.5128 0.7858 0.8486; neighbours 4 O at 1.61–1.66 Å
O ×1 at 0.2077 0.3343 0.0476; neighbours 1 Si at 1.64 Å, 2 Mn at 1.94–2.18 Å
O ×1 at 0.1720 0.3408 0.4090; neighbours 1 Si at 1.59 Å, 2 Mn at 2.00–2.11 Å
O ×1 at 0.4818 0.0205 0.6912; neighbours 2 Si at 1.61 Å
O ×1 at 0.5961 0.3534 0.2094; neighbours 1 Si at 1.60 Å, 2 Mn at 1.99–2.09 Å
O ×1 at 0.9980 0.1766 0.7431; neighbours 1 Si at 1.63 Å, 2 Mn at 1.88–2.16 Å
O ×1 at 0.3026 0.3969 0.6789; neighbours 1 Si at 1.63 Å, 2 Mn at 1.93–2.07 Å
O ×1 at 0.6865 0.1833 0.9800; neighbours 1 Si at 1.64 Å, 2 Mn at 1.85–2.19 Å
O ×1 at 0.3345 0.8161 0.0144; neighbours 1 Si at 1.65 Å, 2 Mn at 1.88–2.15 Å
O ×1 at 0.6554 0.5866 0.3929; neighbours 1 Si at 1.63 Å, 3 Mn at 2.04–2.38 Å
O ×1 at 0.9791 0.7990 0.2396; neighbours 1 Si at 1.64 Å, 2 Mn at 1.89–2.13 Å
O ×1 at 0.4050 0.6547 0.7782; neighbours 1 Si at 1.61 Å, 2 Mn at 2.10 Å
O ×1 at 0.5223 0.9898 0.3041; neighbours 2 Si at 1.62 Å
O ×1 at 0.8539 0.6925 0.5940; neighbours 1 Si at 1.61 Å, 2 Mn at 1.87–2.41 Å
O ×1 at 0.8137 0.6746 0.9299; neighbours 1 Si at 1.66 Å, 2 Mn at 1.98–2.18 Å
Volume 288.0 Å³ per formula unit, formation energy -5809 kJ/mol

---

## Relaxed crystal structures (±0.03 eV per atom)

### Mn3Si3O10
Space group C2/c (No. 15), 64 atoms in the conventional cell
Cell: a = 15.171 Å, b = 4.867 Å, c = 10.002 Å, β = 93.59 °
Mn ×8 at 0.1546 0.7812 0.7690
Mn ×4 at 0.2500 0.7500 0.5000
Si ×4 at 0.0000 0.8010 0.2500
Si ×8 at 0.1422 0.6962 0.0838
O ×8 at 0.0500 0.6006 0.1461
O ×8 at 0.1585 0.5875 0.9346
O ×8 at 0.2174 0.5153 0.1745
O ×8 at 0.3436 0.5235 0.3969
O ×8 at 0.4257 0.5203 0.6677
Volume 184.2 Å³ per formula unit, formation energy -42.22 eV per formula unit

### MnSiO3
Space group P-1 (No. 2), 50 atoms in the conventional cell
Cell: a = 6.253 Å, b = 8.965 Å, c = 11.839 Å, α = 70.19 °, β = 86.66 °, γ = 82.69 °
Mn ×2 at 0.8727 0.1760 0.6921
Mn ×2 at 0.2234 0.2922 0.9458
Mn ×2 at 0.8654 0.5391 0.2974
Mn ×2 at 0.7529 0.1215 0.4571
Mn ×1 at 0.0000 0.0000 0.0000
Mn ×1 at 0.5000 0.0000 0.0000
Si ×2 at 0.2016 0.6552 0.9244
Si ×2 at 0.5330 0.1905 0.1902
Si ×2 at 0.3663 0.1572 0.6088
Si ×2 at 0.1616 0.1902 0.3605
Si ×2 at 0.3258 0.6632 0.1607
O ×2 at 0.2369 0.0947 0.9147
O ×2 at 0.2327 0.8580 0.1167
O ×2 at 0.4424 0.1496 0.0800
O ×2 at 0.9278 0.9768 0.6280
O ×2 at 0.9472 0.3015 0.3774
O ×2 at 0.6783 0.7335 0.7507
O ×2 at 0.8772 0.4887 0.1093
O ×2 at 0.8214 0.4071 0.7236
O ×2 at 0.9997 0.7832 0.9395
O ×2 at 0.6004 0.2149 0.5875
O ×2 at 0.3187 0.5854 0.0552
O ×2 at 0.3717 0.9666 0.6966
O ×2 at 0.1692 0.2651 0.6416
O ×2 at 0.6803 0.8684 0.5203
O ×2 at 0.4195 0.3522 0.8108
Volume 61.9 Å³ per formula unit, formation energy -12.52 eV per formula unit